# Crystal structures (computed, ±0.03 eV per atom)

ReCl3O3
Space group P-1 (No. 2), 14 atoms in the conventional cell
Cell: a = 5.090 Å, b = 5.923 Å, c = 9.599 Å, α = 96.10 °, β = 99.51 °, γ = 97.07 °
Re ×2 at 0.6403 0.7107 0.8065; neighbours 3 O at 1.68–1.96 Å, 2 Cl at 2.26–2.29 Å
Cl ×2 at 0.1789 0.7594 0.5385; neighbours 1 O at 1.67 Å
Cl ×2 at 0.3870 0.3794 0.6960; neighbours 1 Re at 2.26 Å
Cl ×2 at 0.9046 0.0583 0.8244; neighbours 1 Re at 2.29 Å
O ×2 at 0.9166 0.5825 0.8520; neighbours 1 Re at 1.70 Å
O ×2 at 0.4929 0.7504 0.9502; neighbours 1 Re at 1.68 Å
O ×2 at 0.4830 0.8447 0.6399; neighbours 1 Cl at 1.67 Å, 1 Re at 1.96 Å
Volume 140.4 Å³ per formula unit, formation energy -5.60 eV per formula unit

---

ReS2ClO9
Space group P-1 (No. 2), 26 atoms in the conventional cell
Cell: a = 7.001 Å, b = 7.665 Å, c = 7.915 Å, α = 89.20 °, β = 79.61 °, γ = 67.38 °
Re ×2 at 0.7649 0.7009 0.3063; neighbours 5 O at 1.67–2.17 Å, 1 Cl at 2.22 Å
S ×2 at 0.0932 0.2629 0.1262; neighbours 4 O at 1.41–1.61 Å
S ×2 at 0.6553 0.3487 0.2209; neighbours 4 O at 1.41–1.63 Å
Cl ×2 at 0.0039 0.8222 0.3184; neighbours 1 Re at 2.22 Å
O ×2 at 0.5435 0.8953 0.3577; neighbours 1 Re at 1.67 Å
O ×2 at 0.7793 0.5883 0.4900; neighbours 1 Re at 1.68 Å
O ×2 at 0.1683 0.1409 0.2549; neighbours 1 S at 1.41 Å
O ×2 at 0.2246 0.2084 0.9554; neighbours 1 S at 1.46 Å, 1 Re at 2.17 Å
O ×2 at 0.0334 0.4650 0.1700; neighbours 1 S at 1.47 Å, 1 Re at 2.16 Å
O ×2 at 0.8804 0.2482 0.0895; neighbours 2 S at 1.61–1.63 Å
O ×2 at 0.5133 0.3119 0.1363; neighbours 1 S at 1.41 Å
O ×2 at 0.6844 0.2876 0.3875; neighbours 1 S at 1.42 Å
O ×2 at 0.6225 0.5571 0.2087; neighbours 1 S at 1.53 Å, 1 Re at 1.99 Å
Volume 192.5 Å³ per formula unit, formation energy -16.87 eV per formula unit

---

Sr5Re3ClO15
Space group Pnma (No. 62), 96 atoms in the conventional cell
Cell: a = 7.379 Å, b = 18.343 Å, c = 10.506 Å
Sr ×4 at 0.7794 0.2500 0.9897; neighbours 9 O at 2.58–3.03 Å, 2 Cl at 3.02–3.72 Å
Sr ×8 at 0.7626 0.8908 0.8865; neighbours 8 O at 2.57–3.07 Å, 1 Cl at 3.01 Å
Sr ×8 at 0.9996 0.5853 0.2539; neighbours 9 O at 2.50–2.69 Å
Re ×8 at 0.2939 0.9424 0.9408; neighbours 5 O at 1.74–1.83 Å
Re ×4 at 0.7208 0.2500 0.6470; neighbours 5 O at 1.72–1.84 Å
Cl ×4 at 0.3663 0.7500 0.7413; neighbours 4 Sr at 3.01–3.72 Å
O ×8 at 0.4218 0.8182 0.4291; neighbours 1 Re at 1.82 Å, 3 Sr at 2.61–2.67 Å
O ×8 at 0.2361 0.9683 0.1043; neighbours 1 Re at 1.83 Å, 3 Sr at 2.55–2.64 Å
O ×4 at 0.5799 0.7500 0.0615; neighbours 1 Re at 1.72 Å, 1 Sr at 2.71 Å
O ×8 at 0.2487 0.8176 0.2252; neighbours 1 Re at 1.84 Å, 3 Sr at 2.58 Å
O ×8 at 0.9474 0.9485 0.6949; neighbours 1 Re at 1.82 Å, 3 Sr at 2.60–2.69 Å
O ×8 at 0.5366 0.1166 0.9890; neighbours 1 Re at 1.81 Å, 3 Sr at 2.55–3.03 Å
O ×8 at 0.7276 0.4643 0.6001; neighbours 1 Re at 1.83 Å, 3 Sr at 2.50–2.69 Å
O ×8 at 0.1263 0.6174 0.8890; neighbours 1 Re at 1.74 Å, 3 Sr at 2.69–3.07 Å
Volume 355.5 Å³ per formula unit, formation energy -59.93 eV per formula unit

---

Re2Te4Cl22O
Space group P2_1/c (No. 14), 58 atoms in the conventional cell
Cell: a = 9.251 Å, b = 10.786 Å, c = 17.508 Å, β = 111.00 °
Re ×4 at 0.9389 0.9197 0.5775; neighbours 1 O at 1.86 Å, 5 Cl at 2.33–2.42 Å
Te ×4 at 0.1928 0.7867 0.9908; neighbours 4 Cl at 2.29–2.82 Å
Te ×4 at 0.3441 0.4114 0.1622; neighbours 4 Cl at 2.29–2.83 Å
Cl ×4 at 0.3198 0.0234 0.4953; neighbours 1 Re at 2.35 Å
Cl ×4 at 0.1029 0.9161 0.8803; neighbours 1 Te at 2.29 Å
Cl ×4 at 0.5368 0.7195 0.3277; neighbours 1 Te at 2.32 Å
Cl ×4 at 0.8640 0.8182 0.6746; neighbours 1 Re at 2.33 Å
Cl ×4 at 0.5700 0.9830 0.6829; neighbours 1 Te at 2.29 Å
Cl ×4 at 0.8941 0.7309 0.4987; neighbours 1 Re at 2.41 Å, 1 Te at 2.82 Å
Cl ×4 at 0.4503 0.7991 0.0016; neighbours 1 Te at 2.33 Å
Cl ×4 at 0.2246 0.9435 0.0845; neighbours 1 Te at 2.30 Å
Cl ×4 at 0.3724 0.0856 0.7986; neighbours 1 Te at 2.31 Å
Cl ×4 at 0.7980 0.3536 0.8481; neighbours 1 Re at 2.42 Å, 1 Te at 2.83 Å
Cl ×4 at 0.0220 0.8948 0.3461; neighbours 1 Re at 2.36 Å
O ×2 at 0.0000 0.0000 0.5000; neighbours 2 Re at 1.86 Å
Volume 815.5 Å³ per formula unit, formation energy -20.73 eV per formula unit